Crystal structures (computed, ±3 kJ/mol per atom)

Eu2Ru2O7
Space group Fd-3m (No. 227), 88 atoms in the conventional cell, origin choice 2
Cell: a = 10.201 Å
Eu ×16 at 0.2500 0.7500 0.5000; neighbours 8 O at 2.21–2.48 Å
Ru ×16 at 0.5000 0.5000 0.5000; neighbours 6 O at 1.99 Å
O ×48 at 0.4167 0.6250 0.6250; neighbours 2 Ru at 1.99 Å, 2 Eu at 2.48 Å
O ×8 at 0.1250 0.1250 0.1250; neighbours 4 Eu at 2.21 Å
Volume 132.7 Å³ per formula unit, formation energy -2316 kJ/mol

Eu2SO2
Space group P-3m1 (No. 164), 5 atoms in the conventional cell
Cell: a = 3.851 Å, c = 6.655 Å
Eu ×2 at 0.6667 0.3333 0.7192; neighbours 4 O at 2.30–2.32 Å, 3 S at 2.90 Å
S ×1 at 0.0000 0.0000 0.0000; neighbours 6 Eu at 2.90 Å
O ×2 at 0.6667 0.3333 0.3708; neighbours 4 Eu at 2.30–2.32 Å
Volume 85.5 Å³ per formula unit, formation energy -1505 kJ/mol

Eu5V3S6O7
Space group Pmmn (No. 59), 42 atoms in the conventional cell, origin choice 2
Cell: a = 3.667 Å, b = 17.410 Å, c = 9.917 Å
Eu ×4 at 0.2500 0.6372 0.0317; neighbours 4 O at 2.32–2.57 Å, 5 S at 2.90–3.21 Å
Eu ×2 at 0.7500 0.7500 0.7712; neighbours 4 O at 2.25–2.43 Å, 6 S at 3.00–3.66 Å
Eu ×4 at 0.7500 0.5877 0.4126; neighbours 5 O at 2.37–2.43 Å, 4 S at 2.88–3.04 Å
V ×4 at 0.7500 0.5556 0.7522; neighbours 2 O at 1.80–1.85 Å, 4 S at 2.45–2.51 Å
V ×2 at 0.2500 0.7500 0.3148; neighbours 2 O at 1.82 Å, 4 S at 2.39–2.52 Å
S ×2 at 0.7500 0.7500 0.1405; neighbours 2 V at 2.52 Å, 5 Eu at 2.90–3.66 Å
S ×4 at 0.2500 0.4828 0.8542; neighbours 2 V at 2.45 Å, 4 Eu at 2.92–3.21 Å
S ×2 at 0.7500 0.7500 0.4689; neighbours 2 V at 2.39 Å, 3 Eu at 2.88–3.00 Å
S ×4 at 0.2500 0.6327 0.6435; neighbours 2 V at 2.51 Å, 4 Eu at 3.02 Å
O ×2 at 0.2500 0.7500 0.9030; neighbours 4 Eu at 2.25–2.34 Å
O ×4 at 0.7500 0.6277 0.8888; neighbours 1 V at 1.85 Å, 3 Eu at 2.32–2.43 Å
O ×4 at 0.7500 0.4982 0.6010; neighbours 1 V at 1.80 Å, 3 Eu at 2.37–2.43 Å
O ×4 at 0.2500 0.6464 0.2901; neighbours 1 V at 1.82 Å, 3 Eu at 2.42–2.57 Å
Volume 316.6 Å³ per formula unit, formation energy -5059 kJ/mol